Crystal structures of Mo2WSe4S2 (computed, machine-learned potential, ±6 kJ/mol)

1) P-6m2, 252.2 Å³ per formula unit, relative energy 1.7 kJ/mol
   Mo: 6 Se at 2.51 Å
   W: 6 S at 2.42 Å
   Se: 3 Mo at 2.51 Å
   S: 3 W at 2.42 Å

2) P3m1, 255.2 Å³ per formula unit, relative energy 18.7 kJ/mol
   Mo: 0 to 6 S at 2.42 Å, 0 to 6 Se at 2.51 Å
   W: 6 Se at 2.51 Å
   Se: 0 to 3 Mo at 2.51 Å, 0 to 3 W at 2.51 Å
   S: 3 Mo at 2.42 Å

3) P3m1, 252.1 Å³ per formula unit, relative energy 19.5 kJ/mol
   Mo: 0 to 6 Se at 2.51 Å, 0 to 6 S at 2.42 Å
   W: 6 Se at 2.52 Å
   Se: 0 to 3 Mo at 2.51 Å, 0 to 3 W at 2.52 Å
   S: 3 Mo at 2.42 Å

4) P3m1, 255.0 Å³ per formula unit, relative energy 0.0 kJ/mol
   Mo: 6 Se at 2.51 Å
   W: 6 S at 2.42 Å
   Se: 3 Mo at 2.51 Å
   S: 3 W at 2.42 Å